Relaxed crystal structures (computed, ±0.07 eV/atom)

### Mn23Th6H16
Space group P4_2/mnm (No. 136), 90 atoms in the conventional cell
Cell: a = 9.072 Å, c = 12.887 Å
Th ×4 at 0.5000 0.5000 0.2893; neighbours 6 H at 2.35–2.54 Å
Th ×4 at 0.2759 0.7241 0.5000; neighbours 8 H at 2.34–2.61 Å
Th ×4 at 0.7088 0.7088 0.5000; neighbours 6 H at 2.34–2.77 Å
Mn ×2 at 0.5000 0.5000 0.0000; neighbours 4 H at 1.86 Å
Mn ×4 at 0.0000 0.5000 0.5000; neighbours 8 Mn at 2.64–2.79 Å
Mn ×8 at 0.2460 0.7540 0.7494; neighbours 1 H at 1.82 Å, 8 Mn at 2.62–2.81 Å
Mn ×16 at 0.1411 0.5043 0.3213; neighbours 1 H at 1.75 Å, 9 Mn at 2.56–2.66 Å
Mn ×16 at 0.2419 0.5166 0.1336; neighbours 2 H at 1.79 Å, 6 Mn at 2.57–2.81 Å
H ×8 at 0.0021 0.7947 0.5000; neighbours 3 Mn at 1.79–1.86 Å, 2 Th at 2.57–2.77 Å
H ×8 at 0.1426 0.8574 0.3470; neighbours 3 Mn at 1.80–1.82 Å, 2 Th at 2.54–2.61 Å
H ×16 at 0.2971 0.5087 0.4018; neighbours 1 Mn at 1.75 Å, 3 Th at 2.34 Å
Volume 530.3 Å³ per formula unit, formation energy -0.138 eV/atom

### MoH
Space group P6_3/mmc (No. 194), 4 atoms in the conventional cell
Cell: a = 2.913 Å, c = 4.713 Å
Mo ×2 at 0.3333 0.6667 0.7500; neighbours 6 H at 2.05 Å, 6 Mo at 2.90 Å
H ×2 at 0.0000 0.0000 0.0000; neighbours 6 Mo at 2.05 Å
Volume 17.3 Å³ per formula unit, formation energy 0.025 eV/atom

### MoH8N2O4
Space group C2/m (No. 12), 60 atoms in the conventional cell
Cell: a = 12.623 Å, b = 6.549 Å, c = 7.685 Å, β = 117.50 °
Mo ×4 at 0.3327 0.5000 0.2788; neighbours 4 O at 1.76 Å
H ×4 at 0.0774 0.5000 0.2092; neighbours 1 N at 1.03 Å
H ×4 at 0.4334 0.0000 0.1540; neighbours 1 N at 1.03 Å
H ×8 at 0.4641 0.1266 0.6431; neighbours 1 N at 1.03 Å
H ×4 at 0.3594 0.5000 0.9101; neighbours 1 N at 1.04 Å
H ×8 at 0.2196 0.1250 0.3051; neighbours 1 N at 1.03 Å
H ×4 at 0.0907 0.0000 0.2559; neighbours 1 N at 1.03 Å
N ×4 at 0.0188 0.5000 0.2686; neighbours 4 H at 1.03 Å
N ×4 at 0.3330 0.5000 0.7610; neighbours 4 H at 1.03 Å
O ×4 at 0.4274 0.5000 0.1666; neighbours 1 Mo at 1.77 Å
O ×8 at 0.1419 0.2197 0.5742; neighbours 1 Mo at 1.76 Å
O ×4 at 0.1807 0.5000 0.1001; neighbours 1 Mo at 1.77 Å
Volume 140.9 Å³ per formula unit, formation energy -0.969 eV/atom